# Crystal structures (computed, ±0.03 eV/atom)

### Li3Ti4VO8
Space group Cm (No. 8), 32 atoms in the conventional cell
Cell: a = 10.153 Å, b = 5.843 Å, c = 5.900 Å, β = 125.21 °
Li ×4 at 0.7492 0.2547 0.9900; neighbours 6 O at 2.04–2.16 Å
Li ×2 at 0.4991 0.5000 0.0044; neighbours 6 O at 2.05–2.09 Å
Ti ×2 at 0.5128 0.0000 0.0320; neighbours 6 O at 1.98–2.18 Å, 2 Ti at 2.75 Å, 1 V at 2.83 Å
Ti ×2 at 0.4891 0.5000 0.5016; neighbours 6 O at 1.99–2.17 Å, 2 Ti at 2.78 Å
Ti ×4 at 0.2496 0.7402 0.4915; neighbours 6 O at 2.01–2.12 Å, 3 Ti at 2.75–2.81 Å
V ×2 at 0.5005 0.0000 0.4996; neighbours 6 O at 2.07–2.09 Å, 1 Ti at 2.83 Å
O ×2 at 0.2505 0.5000 0.2304; neighbours 4 Ti at 1.98–2.09 Å, 2 Li at 2.05 Å
O ×4 at 0.5003 0.7536 0.7572; neighbours 2 Li at 2.07–2.08 Å, 3 Ti at 2.07–2.12 Å, 1 V at 2.09 Å
O ×2 at 0.7499 0.0000 0.7354; neighbours 2 Ti at 2.01 Å, 1 V at 2.07 Å, 3 Li at 2.07–2.12 Å
O ×4 at 0.4991 0.7435 0.2540; neighbours 3 Ti at 2.05–2.08 Å, 2 Li at 2.05–2.08 Å, 1 V at 2.08 Å
O ×2 at 0.2515 0.0000 0.2672; neighbours 2 Ti at 2.02 Å, 1 V at 2.07 Å, 3 Li at 2.09–2.16 Å
O ×2 at 0.7504 0.5000 0.7440; neighbours 2 Li at 2.04 Å, 4 Ti at 2.12–2.18 Å
Volume 143.0 Å³ per formula unit, formation energy -2.768 eV/atom

---

### Li2Ti3V3O12
Space group P1 (No. 1), 20 atoms in the conventional cell
Cell: a = 5.058 Å, b = 5.654 Å, c = 7.663 Å, α = 81.25 °, β = 89.31 °, γ = 89.13 °
Li ×1 at 0.5077 0.6465 0.3566; neighbours 6 O at 2.07–2.27 Å
Li ×1 at 0.0031 0.1529 0.8536; neighbours 6 O at 2.11–2.23 Å
Ti ×1 at 0.4902 0.0315 0.5373; neighbours 6 O at 1.86–2.12 Å, 1 V at 2.90 Å
Ti ×1 at 0.5115 0.6398 0.8324; neighbours 6 O at 1.83–2.18 Å, 1 V at 2.86 Å
Ti ×1 at 0.5099 0.2637 0.1664; neighbours 6 O at 1.82–2.23 Å, 1 V at 2.88 Å
V ×1 at 0.0203 0.5247 0.0373; neighbours 6 O at 1.72–2.19 Å
V ×1 at 0.0040 0.7864 0.6673; neighbours 6 O at 1.93–2.07 Å, 1 Ti at 2.86 Å
V ×1 at 0.9991 0.1521 0.3513; neighbours 6 O at 1.96–2.05 Å, 2 Ti at 2.88–2.90 Å
O ×1 at 0.8231 0.7903 0.9090; neighbours 2 V at 1.94–2.06 Å, 1 Ti at 1.94 Å, 1 Li at 2.23 Å
O ×1 at 0.1589 0.1910 0.1084; neighbours 1 Ti at 1.90 Å, 2 V at 2.00 Å, 1 Li at 2.16 Å
O ×1 at 0.3255 0.9524 0.7582; neighbours 2 Ti at 1.87–2.00 Å, 1 V at 2.07 Å, 1 Li at 2.16 Å
O ×1 at 0.6568 0.9947 0.2902; neighbours 2 Ti at 1.82–2.10 Å, 1 V at 2.05 Å, 1 Li at 2.11 Å
O ×1 at 0.6417 0.6775 0.6059; neighbours 2 Ti at 1.83–2.12 Å, 1 V at 2.03 Å, 1 Li at 2.07 Å
O ×1 at 0.3457 0.3057 0.4072; neighbours 2 Ti at 1.86–2.06 Å, 1 V at 2.05 Å, 1 Li at 2.09 Å
O ×1 at 0.6806 0.3446 0.9445; neighbours 2 Ti at 1.89–1.95 Å, 1 Li at 2.11 Å, 1 V at 2.19 Å
O ×1 at 0.3245 0.6252 0.0908; neighbours 1 V at 1.72 Å, 2 Ti at 2.18–2.23 Å, 1 Li at 2.27 Å
O ×1 at 0.1907 0.8566 0.4453; neighbours 2 V at 1.93–1.96 Å, 1 Ti at 2.01 Å, 1 Li at 2.15 Å
O ×1 at 0.8363 0.1135 0.5933; neighbours 1 Ti at 1.89 Å, 2 V at 2.00–2.03 Å, 1 Li at 2.22 Å
O ×1 at 0.1673 0.4982 0.7984; neighbours 2 V at 1.96–1.99 Å, 1 Ti at 1.96 Å, 1 Li at 2.11 Å
O ×1 at 0.8032 0.4526 0.2466; neighbours 2 V at 1.93–2.02 Å, 1 Ti at 2.00 Å, 1 Li at 2.08 Å
Volume 216.6 Å³ per formula unit, formation energy -2.779 eV/atom

---

### LiTi2V3O12
Space group P2_1/c (No. 14), 72 atoms in the conventional cell
Cell: a = 8.981 Å, b = 8.941 Å, c = 15.195 Å, β = 124.90 °
Li ×4 at 0.9765 0.2224 0.1837; neighbours 4 O at 1.96–2.01 Å
Ti ×4 at 0.3731 0.4814 0.6257; neighbours 6 O at 1.86–2.03 Å
Ti ×4 at 0.8582 0.5368 0.1149; neighbours 6 O at 1.87–2.02 Å
V ×4 at 0.4615 0.7524 0.4897; neighbours 4 O at 1.66–1.74 Å
V ×4 at 0.7555 0.6199 0.8553; neighbours 4 O at 1.68–1.73 Å
V ×4 at 0.0357 0.8889 0.1416; neighbours 4 O at 1.66–1.73 Å
O ×4 at 0.3633 0.1248 0.4296; neighbours 1 V at 1.73 Å, 1 Ti at 1.87 Å
O ×4 at 0.7815 0.1140 0.8685; neighbours 1 V at 1.73 Å, 1 Ti at 1.87 Å
O ×4 at 0.5044 0.3248 0.5969; neighbours 1 V at 1.66 Å, 1 Ti at 2.03 Å
O ×4 at 0.0789 0.4103 0.1654; neighbours 1 V at 1.71 Å, 1 Li at 2.01 Å, 1 Ti at 2.01 Å
O ×4 at 0.4571 0.6193 0.5687; neighbours 1 V at 1.71 Å, 1 Ti at 1.89 Å
O ×4 at 0.7081 0.8037 0.8336; neighbours 1 V at 1.68 Å, 1 Ti at 1.99 Å
O ×4 at 0.8311 0.5739 0.9846; neighbours 1 V at 1.72 Å, 1 Ti at 1.88 Å
O ×4 at 0.0746 0.0202 0.2342; neighbours 1 V at 1.71 Å, 1 Li at 1.96 Å, 1 Ti at 2.02 Å
O ×4 at 0.0060 0.7166 0.1806; neighbours 1 V at 1.73 Å, 1 Ti at 1.96 Å, 1 Li at 1.98 Å
O ×4 at 0.2506 0.8394 0.4165; neighbours 1 V at 1.74 Å, 1 Ti at 1.94 Å, 1 Li at 2.00 Å
O ×4 at 0.5685 0.5114 0.7671; neighbours 1 V at 1.73 Å, 1 Ti at 1.86 Å
O ×4 at 0.1549 0.4368 0.4741; neighbours 1 V at 1.66 Å, 1 Ti at 2.03 Å
Volume 250.2 Å³ per formula unit, formation energy -2.645 eV/atom

---

### Li2Ti2V3O10
Space group P1 (No. 1), 17 atoms in the conventional cell
Cell: a = 4.978 Å, b = 5.125 Å, c = 7.571 Å, α = 75.23 °, β = 77.34 °, γ = 78.78 °
Li ×1 at 0.5252 0.7621 0.4178; neighbours 4 O at 1.95–2.16 Å
Li ×1 at 0.4629 0.2219 0.6005; neighbours 5 O at 1.97–2.35 Å
Ti ×1 at 0.0076 0.8724 0.6869; neighbours 6 O at 1.83–2.09 Å, 1 Ti at 2.81 Å, 1 V at 2.90 Å
Ti ×1 at 0.9846 0.1348 0.3149; neighbours 6 O at 1.83–2.20 Å, 1 Ti at 2.81 Å, 1 V at 2.88 Å
V ×1 at 0.5044 0.0054 0.9952; neighbours 6 O at 1.92–2.08 Å
V ×1 at 0.9771 0.3134 0.8889; neighbours 6 O at 1.91–2.17 Å, 1 Ti at 2.90 Å
V ×1 at 0.0329 0.6867 0.1116; neighbours 6 O at 1.78–2.16 Å, 1 Ti at 2.88 Å
O ×1 at 0.2255 0.9483 0.8632; neighbours 3 V at 1.98–2.16 Å, 1 Ti at 2.04 Å, 1 Li at 2.35 Å
O ×1 at 0.7687 0.9282 0.5124; neighbours 2 Ti at 1.86–1.90 Å, 2 Li at 1.95–2.05 Å
O ×1 at 0.7955 0.6827 0.9370; neighbours 3 V at 1.96–2.05 Å, 1 Ti at 2.06 Å
O ×1 at 0.2669 0.7952 0.2151; neighbours 2 V at 1.78–2.01 Å, 1 Li at 2.16 Å, 1 Ti at 2.20 Å
O ×1 at 0.1855 0.5272 0.6771; neighbours 1 Ti at 1.83 Å, 1 V at 1.91 Å, 1 Li at 1.99 Å
O ×1 at 0.8114 0.4843 0.3163; neighbours 1 Ti at 1.83 Å, 1 V at 1.89 Å, 1 Li at 1.98 Å
O ×1 at 0.7278 0.1921 0.7771; neighbours 2 V at 1.92 Å, 1 Li at 2.03 Å, 1 Ti at 2.09 Å
O ×1 at 0.2119 0.3259 0.0709; neighbours 3 V at 1.96–2.08 Å, 1 Ti at 2.06 Å
O ×1 at 0.2279 0.0753 0.4815; neighbours 2 Ti at 1.87–1.89 Å, 2 Li at 1.97–2.04 Å
O ×1 at 0.7842 0.0441 0.1334; neighbours 3 V at 1.98–2.17 Å, 1 Ti at 2.05 Å
Volume 180.3 Å³ per formula unit, formation energy -2.739 eV/atom

---

### Li4TiV3O10
Space group P-4m2 (No. 115), 18 atoms in the conventional cell
Cell: a = 6.619 Å, c = 4.463 Å
Li ×4 at 0.7514 0.7514 0.0000; neighbours 4 O at 2.04 Å
Ti ×1 at 0.5000 0.5000 0.5000; neighbours 4 O at 1.81 Å
V ×2 at 0.5000 0.0000 0.6045; neighbours 5 O at 1.64–1.95 Å
V ×1 at 0.0000 0.0000 0.5000; neighbours 4 O at 1.78 Å
O ×2 at 0.5000 0.0000 0.2372; neighbours 1 V at 1.64 Å
O ×4 at 0.0000 0.7814 0.2664; neighbours 2 V at 1.78–1.95 Å, 2 Li at 2.04 Å
O ×4 at 0.5000 0.2796 0.7402; neighbours 1 Ti at 1.81 Å, 1 V at 1.95 Å, 2 Li at 2.04 Å
Volume 195.5 Å³ per formula unit, formation energy -2.597 eV/atom
Same arrangement of atoms: Li4FeV3O10

---

### Li4Ti3V6O18
Space group P1 (No. 1), 62 atoms in the conventional cell
Cell: a = 2.917 Å, b = 9.239 Å, c = 23.440 Å, α = 90.16 °, β = 90.25 °, γ = 90.04 °
Li: neighbours 3 to 6 O at 1.88–2.40 Å
Ti: neighbours 6 O at 1.82–2.15 Å
V: neighbours 5 to 6 O at 1.76–2.19 Å
O: neighbours 0 to 4 V at 1.76–2.19 Å, 0 to 3 Ti at 1.82–2.15 Å, 0 to 2 Li at 1.88–2.40 Å
Volume 315.9 Å³ per formula unit, formation energy -2.674 eV/atom

---

### Li2TiV3O8
Space group Cm (No. 8), 28 atoms in the conventional cell
Cell: a = 12.071 Å, b = 3.919 Å, c = 6.455 Å, β = 107.72 °
Li ×2 at 0.4441 0.5000 0.6522; neighbours 5 O at 1.96–2.07 Å
Li ×2 at 0.0576 0.0000 0.3423; neighbours 5 O at 1.96–2.12 Å
Ti ×2 at 0.2944 0.0000 0.7193; neighbours 6 O at 1.71–2.32 Å
V ×2 at 0.1094 0.5000 0.6851; neighbours 6 O at 1.96–2.05 Å
V ×2 at 0.3878 0.0000 0.3077; neighbours 6 O at 1.92–2.05 Å
V ×2 at 0.2066 0.5000 0.2760; neighbours 6 O at 1.65–2.34 Å
O ×2 at 0.3792 0.5000 0.3255; neighbours 3 V at 1.97–2.01 Å, 2 Li at 2.01–2.12 Å
O ×2 at 0.2742 0.5000 0.6568; neighbours 2 Ti at 2.00 Å, 2 V at 2.05–2.34 Å, 1 Li at 2.06 Å
O ×2 at 0.1521 0.5000 0.0092; neighbours 2 V at 1.65–2.00 Å
O ×2 at 0.0634 0.5000 0.3643; neighbours 2 Li at 1.96 Å, 3 V at 1.97–2.04 Å
O ×2 at 0.4369 0.0000 0.6406; neighbours 1 Ti at 1.94 Å, 2 Li at 1.96 Å, 2 V at 2.01–2.05 Å
O ×2 at 0.3499 0.0000 0.9968; neighbours 1 Ti at 1.71 Å, 1 V at 1.92 Å
O ×2 at 0.2247 0.0000 0.3425; neighbours 3 V at 2.00–2.05 Å, 1 Li at 2.02 Å, 1 Ti at 2.32 Å
O ×2 at 0.1196 0.0000 0.6815; neighbours 2 V at 1.96 Å, 1 Ti at 2.05 Å, 2 Li at 2.07–2.09 Å
Volume 145.4 Å³ per formula unit, formation energy -2.648 eV/atom

---

### LiTiV2O6
Space group Cm (No. 8), 20 atoms in the conventional cell
Cell: a = 12.233 Å, b = 2.962 Å, c = 5.782 Å, β = 101.54 °
Li ×2 at 0.3335 0.0000 0.1655; neighbours 6 O at 2.02–2.17 Å
Ti ×2 at 0.1475 0.5000 0.3743; neighbours 6 O at 1.86–2.09 Å
V ×2 at 0.0155 0.0000 0.9665; neighbours 6 O at 1.82–2.05 Å
V ×2 at 0.3378 0.0000 0.6631; neighbours 6 O at 2.00–2.06 Å
O ×2 at 0.0015 0.5000 0.2036; neighbours 1 Ti at 1.86 Å, 1 Li at 2.02 Å, 2 V at 2.05 Å
O ×2 at 0.1658 0.0000 0.5789; neighbours 2 Ti at 1.88 Å, 1 V at 2.06 Å
O ×2 at 0.3536 0.5000 0.9037; neighbours 3 V at 1.94–2.01 Å, 2 Li at 2.17 Å
O ×2 at 0.1596 0.0000 0.1256; neighbours 1 V at 1.82 Å, 2 Ti at 2.09 Å, 1 Li at 2.09 Å
O ×2 at 0.3153 0.5000 0.4264; neighbours 2 V at 2.00 Å, 1 Ti at 2.01 Å, 2 Li at 2.16 Å
O ×2 at 0.0039 0.5000 0.7543; neighbours 3 V at 1.91–2.00 Å
Volume 102.6 Å³ per formula unit, formation energy -2.671 eV/atom